Crystal structures (calculated, ±1.2 kcal/mol per atom)

### Na2AuHg
Space group Fm-3m (No. 225), 16 atoms in the conventional cell
Cell: a = 7.059 Å
Na ×8 at 0.7500 0.7500 0.7500
Hg ×4 at 0.5000 0.0000 0.0000
Au ×4 at 0.0000 0.5000 0.5000
Volume 87.9 Å³ per formula unit, formation energy -16 kcal/mol
Same arrangement of atoms: LiSr2Ga, Ba2AuAs, BeRu2As, Ho2HgTl

---

### MgCoCu3Se4
Space group P-43m (No. 215), 9 atoms in the conventional cell
Cell: a = 5.682 Å
Mg ×1 at 0.0000 0.0000 0.0000
Co ×1 at 0.5000 0.5000 0.5000
Cu ×3 at 0.5000 0.0000 0.5000
Se ×4 at 0.7433 0.7433 0.7433
Volume 183.5 Å³ per formula unit, formation energy -88 kcal/mol
Same arrangement of atoms: MgCu3GaSe4, Cu3NiHgSe4, CaCu3VSe4, CaCu3ScSe4